Crystal structures (computed, machine-learned potential, ±3 kJ/mol per atom)

FeOF
Space group P4_2/mmc (No. 131), 12 atoms in the conventional cell
Cell: a = 6.174 Å, c = 3.882 Å
Fe ×4 at 0.2417 0.5000 0.0000; neighbours 2 F at 1.95 Å, 4 O at 1.96–2.07 Å
O ×4 at 0.2869 0.5000 0.5000; neighbours 4 Fe at 1.96–2.07 Å
F ×4 at 0.7021 0.0000 0.5000; neighbours 2 Fe at 1.95 Å
Volume 37.0 Å³ per formula unit, formation energy -575 kJ/mol

---

Fe3O5F
Space group P1 (No. 1), 18 atoms in the conventional cell
Cell: a = 4.564 Å, b = 5.457 Å, c = 7.298 Å, α = 84.55 °, β = 88.98 °, γ = 86.72 °
Fe ×1 at 0.5204 0.6861 0.3420; neighbours 5 O at 1.83–1.94 Å, 1 F at 2.14 Å
Fe ×1 at 0.4773 0.3193 0.6565; neighbours 5 O at 1.90–1.99 Å, 1 F at 2.09 Å
Fe ×1 at 0.4992 0.9934 0.9996; neighbours 6 O at 1.83–2.11 Å
Fe ×1 at 0.9829 0.1600 0.3332; neighbours 5 O at 1.77–1.96 Å, 1 F at 2.05 Å
Fe ×1 at 0.0032 0.4941 0.9989; neighbours 4 O at 1.93–1.98 Å, 2 F at 1.96 Å
Fe ×1 at 0.0160 0.8490 0.6680; neighbours 5 O at 1.80–1.92 Å, 1 F at 2.14 Å
O ×1 at 0.8149 0.1986 0.1143; neighbours 3 Fe at 1.77–2.11 Å
O ×1 at 0.8063 0.8834 0.4425; neighbours 3 Fe at 1.86–1.94 Å
O ×1 at 0.6972 0.0221 0.7739; neighbours 3 Fe at 1.86–1.99 Å
O ×1 at 0.7000 0.3892 0.4281; neighbours 3 Fe at 1.83–1.95 Å
O ×1 at 0.6893 0.7042 0.1052; neighbours 3 Fe at 1.86–1.98 Å
O ×1 at 0.3076 0.9625 0.2302; neighbours 3 Fe at 1.87–1.96 Å
O ×1 at 0.3102 0.2818 0.9049; neighbours 3 Fe at 1.83–1.95 Å
O ×1 at 0.3032 0.6430 0.5596; neighbours 3 Fe at 1.86–1.97 Å
O ×1 at 0.1886 0.7867 0.8891; neighbours 3 Fe at 1.80–2.08 Å
O ×1 at 0.1845 0.1402 0.5538; neighbours 3 Fe at 1.86–1.92 Å
F ×1 at 0.7982 0.5219 0.7632; neighbours 3 Fe at 1.96–2.14 Å
F ×1 at 0.2009 0.4646 0.2370; neighbours 3 Fe at 1.96–2.14 Å
Volume 90.3 Å³ per formula unit, formation energy -1313 kJ/mol

---

Fe3OF5
Space group Pm (No. 6), 18 atoms in the conventional cell
Cell: a = 6.648 Å, b = 3.129 Å, c = 10.507 Å, β = 108.33 °
Fe ×1 at 0.0109 0.5000 0.0053; neighbours 1 O at 1.99 Å, 5 F at 2.08–2.09 Å
Fe ×1 at 0.4661 0.0000 0.9951; neighbours 2 O at 1.90 Å, 4 F at 1.99–2.16 Å
Fe ×1 at 0.3257 0.5000 0.6453; neighbours 2 O at 1.88 Å, 4 F at 1.98–2.17 Å
Fe ×1 at 0.1732 0.0000 0.3438; neighbours 1 O at 1.96 Å, 5 F at 2.02–2.08 Å
Fe ×1 at 0.8369 0.0000 0.6698; neighbours 6 F at 1.97–2.08 Å
Fe ×1 at 0.6675 0.5000 0.3299; neighbours 6 F at 1.96–2.10 Å
O ×1 at 0.3057 0.5000 0.9972; neighbours 3 Fe at 1.90–1.99 Å
O ×1 at 0.2723 0.0000 0.5399; neighbours 3 Fe at 1.88–1.96 Å
F ×1 at 0.0454 0.5000 0.6748; neighbours 3 Fe at 1.98–2.08 Å
F ×1 at 0.6920 0.5000 0.9968; neighbours 3 Fe at 2.09–2.16 Å
F ×1 at 0.4052 0.0000 0.7954; neighbours 3 Fe at 2.01–2.17 Å
F ×1 at 0.9247 0.0000 0.8672; neighbours 3 Fe at 1.97–2.09 Å
F ×1 at 0.6329 0.5000 0.6704; neighbours 3 Fe at 1.98–2.07 Å
F ×1 at 0.3717 0.5000 0.3291; neighbours 3 Fe at 1.96–2.08 Å
F ×1 at 0.0622 0.0000 0.1417; neighbours 3 Fe at 2.02–2.08 Å
F ×1 at 0.7365 0.0000 0.4701; neighbours 3 Fe at 1.99–2.10 Å
F ×1 at 0.6064 0.0000 0.1930; neighbours 3 Fe at 1.99–2.08 Å
F ×1 at 0.9645 0.5000 0.3351; neighbours 3 Fe at 1.96–2.07 Å
Volume 103.7 Å³ per formula unit, formation energy -2019 kJ/mol

---

Fe4O7F
Space group P2_1 (No. 4), 24 atoms in the conventional cell
Cell: a = 7.340 Å, b = 4.521 Å, c = 7.358 Å, β = 103.76 °
Fe ×2 at 0.6871 0.4783 0.0759; neighbours 5 O at 1.90–2.01 Å, 1 F at 2.03 Å
Fe ×2 at 0.4409 0.5188 0.3188; neighbours 5 O at 1.82–1.96 Å, 1 F at 2.05 Å
Fe ×2 at 0.9546 0.4917 0.8202; neighbours 5 O at 1.90–2.01 Å, 1 F at 2.03 Å
Fe ×2 at 0.1844 0.5040 0.5558; neighbours 6 O at 1.83–1.93 Å
O ×2 at 0.3490 0.7966 0.7010; neighbours 3 Fe at 1.87–1.93 Å
O ×2 at 0.8280 0.8095 0.2289; neighbours 3 Fe at 1.83–2.01 Å
O ×2 at 0.6002 0.8121 0.4776; neighbours 3 Fe at 1.85–1.96 Å
O ×2 at 0.0879 0.8092 0.9615; neighbours 3 Fe at 1.90 Å
O ×2 at 0.4607 0.6877 0.0998; neighbours 3 Fe at 1.82–1.98 Å
O ×2 at 0.2142 0.6922 0.3395; neighbours 3 Fe at 1.86–2.01 Å
O ×2 at 0.9735 0.7023 0.5878; neighbours 3 Fe at 1.85–1.99 Å
F ×2 at 0.7160 0.6978 0.8436; neighbours 3 Fe at 2.03–2.05 Å
Volume 118.6 Å³ per formula unit, formation energy -1681 kJ/mol

---

Fe3O2F4
Space group C2 (No. 5), 36 atoms in the conventional cell
Cell: a = 6.586 Å, b = 6.612 Å, c = 9.210 Å, β = 90.62 °
Fe ×4 at 0.9677 0.9883 0.6757; neighbours 2 O at 1.85–1.91 Å, 4 F at 2.03–2.09 Å
Fe ×2 at 0.5000 0.4759 0.0000; neighbours 2 O at 1.88 Å, 4 F at 2.03–2.11 Å
Fe ×2 at 0.5000 0.9913 0.5000; neighbours 2 O at 1.97 Å, 4 F at 2.07–2.18 Å
Fe ×4 at 0.5072 0.0222 0.8223; neighbours 2 O at 1.86–1.88 Å, 4 F at 2.01–2.11 Å
O ×4 at 0.5070 0.3060 0.1637; neighbours 3 Fe at 1.88–1.91 Å
O ×4 at 0.3131 0.9985 0.3317; neighbours 3 Fe at 1.85–1.97 Å
F ×2 at 0.5000 0.3072 0.5000; neighbours 3 Fe at 2.03–2.09 Å
F ×4 at 0.2803 0.0007 0.6751; neighbours 3 Fe at 2.01–2.18 Å
F ×4 at 0.3074 0.0032 0.9981; neighbours 3 Fe at 2.03–2.10 Å
F ×2 at 0.5000 0.6781 0.5000; neighbours 3 Fe at 2.06 Å
F ×4 at 0.4911 0.7047 0.8407; neighbours 3 Fe at 2.09–2.11 Å
Volume 100.3 Å³ per formula unit, formation energy -1899 kJ/mol

---

Fe6O5F7
Space group P1 (No. 1), 18 atoms in the conventional cell
Cell: a = 5.555 Å, b = 5.558 Å, c = 7.378 Å, α = 70.95 °, β = 71.06 °, γ = 70.46 °
Fe ×1 at 0.3289 0.3623 0.1538; neighbours 3 O at 1.89–1.95 Å, 3 F at 2.05–2.17 Å
Fe ×1 at 0.6881 0.6419 0.3467; neighbours 2 O at 1.87–1.89 Å, 4 F at 2.00–2.06 Å
Fe ×1 at 0.3737 0.3244 0.6728; neighbours 2 O at 1.86–1.88 Å, 4 F at 1.98–2.09 Å
Fe ×1 at 0.6319 0.6623 0.8301; neighbours 4 O at 1.93–1.97 Å, 2 F at 2.19 Å
Fe ×1 at 0.9866 0.0196 0.5031; neighbours 2 O at 1.88 Å, 4 F at 2.02–2.08 Å
Fe ×1 at 0.9798 0.0087 0.9968; neighbours 2 O at 1.89–1.92 Å, 4 F at 2.04–2.10 Å
O ×1 at 0.5686 0.5670 0.6243; neighbours 3 Fe at 1.88–1.93 Å
O ×1 at 0.6504 0.0213 0.6723; neighbours 3 Fe at 1.86–1.97 Å
O ×1 at 0.9807 0.3539 0.3286; neighbours 3 Fe at 1.87–1.95 Å
O ×1 at 0.2812 0.7122 0.9984; neighbours 3 Fe at 1.89–1.93 Å
O ×1 at 0.6874 0.3044 0.0003; neighbours 3 Fe at 1.89–1.96 Å
F ×1 at 0.3704 0.9594 0.3306; neighbours 3 Fe at 2.04–2.17 Å
F ×1 at 0.0445 0.6298 0.6647; neighbours 3 Fe at 2.04–2.20 Å
F ×1 at 0.1171 0.1107 0.6912; neighbours 3 Fe at 2.02–2.09 Å
F ×1 at 0.7517 0.7607 0.0463; neighbours 3 Fe at 2.04–2.19 Å
F ×1 at 0.4329 0.4299 0.3711; neighbours 3 Fe at 2.05 Å
F ×1 at 0.2275 0.2380 0.9623; neighbours 3 Fe at 1.98–2.08 Å
F ×1 at 0.8986 0.8936 0.3066; neighbours 3 Fe at 2.00–2.10 Å
Volume 196.9 Å³ per formula unit, formation energy -3695 kJ/mol

---

Fe7O2F14
Space group P-1 (No. 2), 23 atoms in the conventional cell
Cell: a = 4.719 Å, b = 5.964 Å, c = 10.162 Å, α = 93.06 °, β = 90.47 °, γ = 90.34 °
Fe ×1 at 0.0000 0.5000 0.0000; neighbours 6 F at 1.89–2.00 Å
Fe ×2 at 0.5106 0.7413 0.2430; neighbours 5 F at 1.87–2.17 Å, 1 O at 1.88 Å
Fe ×2 at 0.9943 0.2199 0.2528; neighbours 6 F at 1.97–2.27 Å
Fe ×1 at 0.5000 0.5000 0.5000; neighbours 2 O at 1.88 Å, 4 F at 2.03 Å
Fe ×1 at 0.5000 0.0000 0.5000; neighbours 2 O at 1.94 Å, 4 F at 2.14–2.18 Å
O ×2 at 0.6683 0.7364 0.4129; neighbours 3 Fe at 1.88–1.94 Å
F ×2 at 0.2567 0.7030 0.0944; neighbours 2 Fe at 1.92 Å
F ×2 at 0.1782 0.2599 0.0818; neighbours 2 Fe at 1.89–1.97 Å
F ×2 at 0.7581 0.5038 0.1608; neighbours 3 Fe at 1.99–2.27 Å
F ×2 at 0.7277 0.9771 0.1819; neighbours 2 Fe at 1.87–2.01 Å
F ×2 at 0.2480 0.9756 0.3237; neighbours 3 Fe at 2.02–2.14 Å
F ×2 at 0.2703 0.4752 0.3288; neighbours 3 Fe at 2.04–2.17 Å
F ×2 at 0.7520 0.2604 0.4137; neighbours 3 Fe at 2.01–2.18 Å
Volume 285.6 Å³ per formula unit, formation energy -5190 kJ/mol

---

Fe3O5F
Space group C2/m (No. 12), 36 atoms in the conventional cell
Cell: a = 8.778 Å, b = 6.366 Å, c = 7.209 Å, β = 115.73 °
Fe ×4 at 0.1758 0.0000 0.1550; neighbours 5 O at 1.88–1.94 Å, 1 F at 2.18 Å
Fe ×2 at 0.5000 0.0000 0.0000; neighbours 6 O at 1.83–2.00 Å
Fe ×4 at 0.1821 0.0000 0.6736; neighbours 4 O at 1.89–1.98 Å, 2 F at 1.98–2.01 Å
Fe ×2 at 0.5000 0.0000 0.5000; neighbours 6 O at 1.87–2.04 Å
O ×4 at 0.5000 0.3149 0.0000; neighbours 3 Fe at 1.88–2.00 Å
O ×8 at 0.6682 0.8098 0.6600; neighbours 3 Fe at 1.87–1.98 Å
O ×4 at 0.5887 0.0000 0.2819; neighbours 3 Fe at 1.83–2.04 Å
O ×4 at 0.2806 0.0000 0.9674; neighbours 3 Fe at 1.84–1.94 Å
F ×4 at 0.9397 0.0000 0.6315; neighbours 3 Fe at 1.98–2.18 Å
Volume 90.7 Å³ per formula unit, formation energy -1324 kJ/mol